## Relaxed crystal structures (computed, machine-learned potential, ±0.07 eV/atom)

### PuBi
Space group Pm-3m (No. 221), 2 atoms in the conventional cell
Cell: a = 3.846 Å
Pu ×1 at 0.0000 0.0000 0.0000; neighbours 8 Bi at 3.33 Å, 6 Pu at 3.85 Å
Bi ×1 at 0.5000 0.5000 0.5000; neighbours 8 Pu at 3.33 Å
Volume 56.9 Å³ per formula unit, formation energy -0.673 eV/atom
Same arrangement of atoms: LaIn, LaHg, CeTe, TbCu

### RbBi
Space group P2_1/c (No. 14), 32 atoms in the conventional cell
Cell: a = 14.631 Å, b = 7.400 Å, c = 13.778 Å, β = 113.14 °
Rb ×4 at 0.8508 0.1392 0.5496; neighbours 7 Bi at 3.67–4.55 Å, 8 Rb at 4.07–5.47 Å
Rb ×4 at 0.6536 0.4252 0.6878; neighbours 8 Bi at 3.67–4.37 Å, 9 Rb at 3.94–5.47 Å
Rb ×4 at 0.3934 0.1963 0.5343; neighbours 8 Bi at 3.70–4.53 Å, 8 Rb at 3.94–5.42 Å
Rb ×4 at 0.1221 0.3811 0.6474; neighbours 7 Bi at 3.67–4.33 Å, 9 Rb at 4.07–5.28 Å
Bi ×4 at 0.5791 0.2004 0.8864; neighbours 2 Bi at 3.06–3.08 Å, 8 Rb at 3.71–4.53 Å
Bi ×4 at 0.3951 0.4323 0.7719; neighbours 2 Bi at 3.06–3.08 Å, 7 Rb at 3.70–4.37 Å
Bi ×4 at 0.1083 0.1294 0.8707; neighbours 2 Bi at 3.06 Å, 8 Rb at 3.67–4.55 Å
Bi ×4 at 0.0757 0.8696 0.6868; neighbours 2 Bi at 3.06 Å, 7 Rb at 3.67–4.33 Å
Volume 85.7 Å³ per formula unit, formation energy -0.456 eV/atom

### Rb3Bi
Space group Fm-3m (No. 225), 16 atoms in the conventional cell
Cell: a = 8.901 Å
Rb ×8 at 0.7500 0.2500 0.2500; neighbours 4 Bi at 3.85 Å, 10 Rb at 3.85–4.45 Å
Rb ×4 at 0.0000 0.5000 0.0000; neighbours 8 Rb at 3.85 Å, 6 Bi at 4.45 Å
Bi ×4 at 0.0000 0.0000 0.0000; neighbours 14 Rb at 3.85–4.45 Å
Volume 176.3 Å³ per formula unit, formation energy -0.419 eV/atom
Same arrangement of atoms: Y3Sn, K3Tb, LiRe3, Ti3Ta

### RbBi3Se5
Space group Pnma (No. 62), 36 atoms in the conventional cell
Cell: a = 21.712 Å, b = 4.112 Å, c = 12.324 Å
Rb ×4 at 0.7113 0.2500 0.9895; neighbours 8 Se at 3.38–3.77 Å
Bi ×4 at 0.5260 0.2500 0.8642; neighbours 6 Se at 2.85–2.96 Å
Bi ×4 at 0.6293 0.2500 0.3052; neighbours 6 Se at 2.78–3.22 Å
Bi ×4 at 0.9235 0.2500 0.0935; neighbours 6 Se at 2.79–3.10 Å
Se ×4 at 0.8823 0.2500 0.3080; neighbours 3 Bi at 2.79–2.94 Å, 2 Rb at 3.66 Å
Se ×4 at 0.7916 0.2500 0.7463; neighbours 2 Bi at 2.78 Å, 3 Rb at 3.47–3.77 Å
Se ×4 at 0.9800 0.2500 0.8623; neighbours 6 Bi at 2.96–3.22 Å
Se ×4 at 0.6627 0.2500 0.5272; neighbours 3 Bi at 2.83–2.90 Å, 2 Rb at 3.45 Å
Se ×4 at 0.5655 0.2500 0.0844; neighbours 4 Bi at 2.85–3.05 Å, 1 Rb at 3.38 Å
Volume 275.1 Å³ per formula unit, formation energy -0.533 eV/atom

### Rb3BiSe3
Space group P2_13 (No. 198), 28 atoms in the conventional cell
Cell: a = 10.049 Å
Rb ×4 at 0.3230 0.3230 0.3230; neighbours 6 Se at 3.36–3.53 Å
Rb ×4 at 0.5722 0.5722 0.5722; neighbours 6 Se at 3.60–3.65 Å
Rb ×4 at 0.8142 0.8142 0.8142; neighbours 6 Se at 3.37–3.53 Å
Bi ×4 at 0.0334 0.0334 0.0334; neighbours 3 Se at 2.66 Å
Se ×12 at 0.2185 0.6090 0.4984; neighbours 1 Bi at 2.66 Å, 6 Rb at 3.36–3.65 Å
Volume 253.7 Å³ per formula unit, formation energy -1.070 eV/atom
Same arrangement of atoms: K3AsSe3, K3AsS3, K3SbSe3, K3BiSe3

### Rb2Bi4Se7
Space group P2_1/m (No. 11), 26 atoms in the conventional cell
Cell: a = 12.909 Å, b = 4.185 Å, c = 15.064 Å, β = 92.96 °
Rb ×2 at 0.4325 0.7500 0.3099; neighbours 8 Se at 3.40–3.66 Å
Rb ×2 at 0.1751 0.2500 0.1232; neighbours 6 Se at 3.37–3.60 Å
Bi ×2 at 0.1671 0.7500 0.7771; neighbours 6 Se at 2.84–3.01 Å
Bi ×2 at 0.3927 0.2500 0.9301; neighbours 6 Se at 2.83–3.01 Å
Bi ×2 at 0.2725 0.2500 0.5450; neighbours 6 Se at 2.78–3.19 Å
Bi ×2 at 0.0595 0.7500 0.3731; neighbours 6 Se at 2.77–3.18 Å
Se ×2 at 0.4125 0.7500 0.5340; neighbours 2 Bi at 2.78 Å, 3 Rb at 3.40–3.66 Å
Se ×2 at 0.0069 0.2500 0.8049; neighbours 3 Bi at 2.77–2.99 Å, 2 Rb at 3.37 Å
Se ×2 at 0.3124 0.2500 0.7390; neighbours 4 Bi at 2.89–3.01 Å, 1 Rb at 3.41 Å
Se ×2 at 0.2167 0.2500 0.3523; neighbours 3 Bi at 2.94 Å, 3 Rb at 3.46–3.57 Å
Se ×2 at 0.0935 0.7500 0.5840; neighbours 6 Bi at 2.97–3.19 Å
Se ×2 at 0.2397 0.7500 0.9586; neighbours 3 Bi at 2.84–2.92 Å, 2 Rb at 3.38 Å
Se ×2 at 0.5466 0.7500 0.8866; neighbours 3 Bi at 2.83–2.98 Å, 3 Rb at 3.60–3.65 Å
Volume 406.4 Å³ per formula unit, formation energy -0.615 eV/atom

* * *

## Relaxed crystal structures (±0.05 eV per atom)

RbBi4Se7
Space group C2/m (No. 12), 48 atoms in the conventional cell
Cell: a = 22.575 Å, b = 4.179 Å, c = 19.247 Å, β = 122.75 °
Rb ×4 at 0.4660 0.0000 0.6565; neighbours 6 Se at 3.37–3.53 Å
Bi ×4 at 0.6342 0.0000 0.0680; neighbours 6 Se at 2.79–3.15 Å
Bi ×4 at 0.2228 0.0000 0.5672; neighbours 6 Se at 2.71–3.15 Å
Bi ×4 at 0.6495 0.5000 0.8849; neighbours 6 Se at 2.77–3.16 Å
Bi ×4 at 0.2024 0.5000 0.7340; neighbours 6 Se at 2.83–3.05 Å
Se ×4 at 0.3053 0.0000 0.7617; neighbours 4 Bi at 2.79–3.15 Å
Se ×4 at 0.3296 0.5000 0.5968; neighbours 3 Bi at 2.71–3.00 Å, 2 Rb at 3.37 Å
Se ×4 at 0.5617 0.0000 0.8747; neighbours 3 Bi at 2.81–3.15 Å, 1 Rb at 3.53 Å
Se ×4 at 0.6039 0.5000 0.7192; neighbours 3 Bi at 2.77–2.95 Å, 2 Rb at 3.38 Å
Se ×4 at 0.1309 0.5000 0.5599; neighbours 3 Bi at 2.83–2.89 Å, 1 Rb at 3.50 Å
Se ×4 at 0.2675 0.5000 0.9200; neighbours 6 Bi at 2.97–3.16 Å
Se ×4 at 0.5441 0.5000 0.0714; neighbours 1 Se at 2.37 Å, 2 Bi at 2.94 Å
Volume 381.8 Å³ per formula unit, formation energy -5.25 eV per formula unit

---

RbTl2Bi
Space group Fm-3m (No. 225), 16 atoms in the conventional cell
Cell: a = 8.063 Å
Rb ×4 at 0.5000 0.5000 0.5000; neighbours 8 Tl at 3.49 Å, 6 Bi at 4.03 Å
Tl ×8 at 0.2500 0.7500 0.2500; neighbours 4 Bi at 3.49 Å, 4 Rb at 3.49 Å
Bi ×4 at 0.0000 0.0000 0.0000; neighbours 8 Tl at 3.49 Å, 6 Rb at 4.03 Å
Volume 131.0 Å³ per formula unit, formation energy -0.77 eV per formula unit
Same arrangement of atoms: DyLuIn2, Li2TmIn, NaCaPb2, SrMgHg2

---

RhBi2
Space group P2_1/c (No. 14), 12 atoms in the conventional cell
Cell: a = 6.885 Å, b = 6.784 Å, c = 6.921 Å, β = 117.60 °
Bi ×4 at 0.8531 0.6411 0.6304; neighbours 3 Rh at 2.73–2.75 Å, 3 Bi at 3.03–3.58 Å
Bi ×4 at 0.6543 0.1423 0.3284; neighbours 3 Rh at 2.67 Å, 3 Bi at 3.03–3.58 Å
Rh ×4 at 0.7289 0.5016 0.2160; neighbours 6 Bi at 2.67–2.75 Å, 1 Rh at 3.19 Å
Volume 71.6 Å³ per formula unit, formation energy -0.67 eV per formula unit

---

Rh3Bi14
Space group Fddd (No. 70), 136 atoms in the conventional cell, origin choice 2
Cell: a = 6.836 Å, b = 17.265 Å, c = 31.706 Å
Bi ×32 at 0.1796 0.8145 0.8232; neighbours 2 Rh at 2.85 Å, 7 Bi at 3.17–3.67 Å
Bi ×32 at 0.5931 0.4070 0.7342; neighbours 2 Rh at 2.83–2.89 Å, 7 Bi at 3.18–3.67 Å
Bi ×16 at 0.8750 0.5957 0.8750; neighbours 10 Bi at 3.36–3.57 Å
Bi ×32 at 0.9914 0.5052 0.6782; neighbours 2 Rh at 2.82–2.88 Å, 8 Bi at 3.17–3.67 Å
Rh ×16 at 0.2500 0.7500 0.5000; neighbours 8 Bi at 2.83–2.89 Å
Rh ×8 at 0.1250 0.6250 0.6250; neighbours 8 Bi at 2.82–2.85 Å
Volume 467.8 Å³ per formula unit, formation energy -1.42 eV per formula unit

---

BiRhS
Space group P2_13 (No. 198), 12 atoms in the conventional cell
Cell: a = 6.118 Å
Bi ×4 at 0.1283 0.6283 0.8717; neighbours 4 S at 2.62–3.38 Å, 3 Rh at 2.65 Å
Rh ×4 at 0.4792 0.9792 0.5208; neighbours 3 S at 2.44 Å, 3 Bi at 2.65 Å
S ×4 at 0.8809 0.3809 0.1191; neighbours 3 Rh at 2.44 Å, 4 Bi at 2.62–3.38 Å
Volume 57.2 Å³ per formula unit, formation energy -1.43 eV per formula unit
Same arrangement of atoms: BiIrS

---

Rh3Si2Bi2
Space group C2/m (No. 12), 28 atoms in the conventional cell
Cell: a = 11.694 Å, b = 7.360 Å, c = 7.388 Å, β = 128.20 °
Si ×8 at 0.4947 0.1711 0.8251; neighbours 3 Rh at 2.41–2.46 Å, 2 Si at 2.51 Å
Bi ×4 at 0.7514 0.5000 0.2281; neighbours 6 Rh at 2.72–2.83 Å, 1 Bi at 3.41 Å
Bi ×4 at 0.2040 0.0000 0.7234; neighbours 6 Rh at 2.74–2.98 Å, 1 Bi at 3.41 Å
Rh ×4 at 0.2500 0.7500 0.5000; neighbours 2 Si at 2.41 Å, 4 Bi at 2.73 Å, 4 Rh at 2.94 Å
Rh ×4 at 0.4971 0.5000 0.7901; neighbours 2 Si at 2.44 Å, 4 Bi at 2.72–2.98 Å, 5 Rh at 2.94–3.06 Å
Rh ×4 at 0.5000 0.2109 0.5000; neighbours 2 Si at 2.46 Å, 4 Bi at 2.77–2.84 Å, 5 Rh at 2.94–3.10 Å
Volume 124.9 Å³ per formula unit, formation energy -0.91 eV per formula unit